# Relaxed crystal structures (calculated, ±0.07 eV/atom)

Si2O
Space group P1 (No. 1), 6 atoms in the conventional cell
Cell: a = 4.202 Å, b = 5.348 Å, c = 5.481 Å, α = 95.78 °, β = 106.48 °, γ = 107.68 °
Si ×1; neighbours 1 O at 1.68 Å, 3 Si at 2.34–2.47 Å
Si ×1; neighbours 4 Si at 2.33–2.47 Å
Si ×1; neighbours 2 O at 1.63–1.65 Å, 2 Si at 2.31 Å
Si ×1; neighbours 1 O at 1.66 Å, 3 Si at 2.31–2.38 Å
O ×1; neighbours 2 Si at 1.65–1.68 Å
O ×1; neighbours 2 Si at 1.63–1.66 Å
Volume 55.1 Å³ per formula unit, formation energy -1.151 eV/atom

---

UTaC2
Space group R-3m (No. 166), 12 atoms in the conventional cell
Cell: a = 3.253 Å, c = 16.730 Å
U ×3; neighbours 6 C at 2.43 Å, 6 U at 3.25 Å, 6 Ta at 3.36 Å
Ta ×3; neighbours 6 C at 2.26 Å, 6 Ta at 3.25 Å, 6 U at 3.36 Å
C ×6; neighbours 3 Ta at 2.26 Å, 3 U at 2.43 Å
Volume 51.1 Å³ per formula unit, formation energy -0.667 eV/atom
Same arrangement of atoms: TaNbC2

---

MgCe2
Space group I4/mmm (No. 139), 6 atoms in the conventional cell
Cell: a = 3.819 Å, c = 12.786 Å
Ce ×4; neighbours 4 Mg at 3.36 Å, 9 Ce at 3.61–3.99 Å
Mg ×2; neighbours 8 Ce at 3.36 Å
Volume 93.3 Å³ per formula unit, formation energy -0.035 eV/atom
Same arrangement of atoms: MgLa2, Ca2Mg, MgAc2, MgPr2

---

Rb2NaTaCl6
Space group Fm-3m (No. 225), 40 atoms in the conventional cell
Cell: a = 10.255 Å
Rb ×8; neighbours 12 Cl at 3.63 Å
Na ×4; neighbours 6 Cl at 2.66 Å
Ta ×4; neighbours 6 Cl at 2.46 Å
Cl ×24; neighbours 1 Ta at 2.46 Å, 1 Na at 2.66 Å, 4 Rb at 3.63 Å
Volume 269.6 Å³ per formula unit, formation energy -1.866 eV/atom
Same arrangement of atoms: Rb2YAuI6, Sr2TbSeO6, Sr2DyReO6, Ba2TbHfO6